# Crystal structures (calculated, ±0.03 eV/atom)

### Ce2Fe2S2O3
Space group I4/mmm (No. 139), 18 atoms in the conventional cell
Cell: a = 3.987 Å, c = 17.519 Å
Ce ×4 at 0.0000 0.0000 0.3194; neighbours 5 O at 2.33–3.16 Å, 4 S at 3.19 Å
Fe ×4 at 0.5000 0.0000 0.5000; neighbours 2 O at 1.99 Å, 4 S at 2.60 Å
S ×4 at 0.5000 0.5000 0.4043; neighbours 4 Fe at 2.60 Å, 4 Ce at 3.19 Å
O ×4 at 0.5000 0.0000 0.2500; neighbours 4 Ce at 2.33 Å
O ×2 at 0.0000 0.0000 0.5000; neighbours 4 Fe at 1.99 Å, 2 Ce at 3.16 Å
Volume 139.2 Å³ per formula unit, formation energy -2.381 eV/atom

### CsK2AsCl6
Space group Fm-3m (No. 225), 40 atoms in the conventional cell
Cell: a = 11.212 Å
Cs ×4 at 0.0000 0.0000 0.0000; neighbours 6 Cl at 3.14 Å
K ×8 at 0.7500 0.2500 0.7500; neighbours 12 Cl at 3.98 Å
As ×4 at 0.0000 0.0000 0.5000; neighbours 6 Cl at 2.47 Å
Cl ×24 at 0.7199 0.5000 0.5000; neighbours 1 As at 2.47 Å, 1 Cs at 3.14 Å, 4 K at 3.98 Å
Volume 352.3 Å³ per formula unit, formation energy -1.527 eV/atom